Crystal structures (calculated, from a machine-learned potential, ±0.05 eV per atom)

### C2H2B
Space group P-1 (No. 2), 30 atoms in the conventional cell
Cell: a = 6.188 Å, b = 6.937 Å, c = 9.117 Å, α = 111.65 °, β = 99.77 °, γ = 99.05 °
B ×2 at 0.7117 0.9140 0.4138
B ×2 at 0.0736 0.3097 0.5961
B ×2 at 0.1549 0.2275 0.0534
H ×2 at 0.0780 0.1264 0.9110
H ×2 at 0.2810 0.0545 0.4482
H ×2 at 0.4647 0.1765 0.6832
H ×2 at 0.2217 0.3988 0.5581
H ×2 at 0.1404 0.1741 0.6547
H ×2 at 0.4551 0.5259 0.9887
C ×2 at 0.6936 0.1559 0.3406
C ×2 at 0.0059 0.4628 0.7448
C ×2 at 0.5131 0.1535 0.2300
C ×2 at 0.1407 0.8199 0.5513
C ×2 at 0.3542 0.1776 0.1447
C ×2 at 0.0622 0.4033 0.1552
Volume 58.0 Å³ per formula unit, formation energy 2.27 eV per formula unit

### MgZrZn2
Space group P4/mmm (No. 123), 4 atoms in the conventional cell
Cell: a = 4.482 Å, c = 3.564 Å
Mg ×1 at 0.5000 0.5000 0.5000
Zr ×1 at 0.0000 0.0000 0.5000
Zn ×2 at 0.0000 0.5000 0.0000
Volume 71.6 Å³ per formula unit, formation energy -0.90 eV per formula unit
Same arrangement of atoms: LiScGa2

### Li2BiBO4
Space group Pnma (No. 62), 32 atoms in the conventional cell
Cell: a = 10.085 Å, b = 6.768 Å, c = 4.761 Å
Li ×8 at 0.3404 0.4966 0.7232
Bi ×4 at 0.3952 0.7500 0.2359
B ×4 at 0.0973 0.7500 0.7387
O ×8 at 0.1633 0.5731 0.8379
O ×4 at 0.0956 0.7500 0.4126
O ×4 at 0.4504 0.7500 0.6769
Volume 81.2 Å³ per formula unit, formation energy -16.32 eV per formula unit

### CsMoHP2O9
Space group P2_1/c (No. 14), 56 atoms in the conventional cell
Cell: a = 6.247 Å, b = 14.114 Å, c = 9.615 Å, β = 99.77 °
Cs ×4 at 0.3176 0.3287 0.1708
Mo ×4 at 0.2026 0.0356 0.2856
P ×4 at 0.8981 0.3715 0.4816
P ×4 at 0.6845 0.4116 0.7150
H ×4 at 0.8141 0.2716 0.9055
O ×4 at 0.1002 0.0926 0.0726
O ×4 at 0.8527 0.0961 0.8314
O ×4 at 0.9041 0.2616 0.4882
O ×4 at 0.6927 0.0966 0.0500
O ×4 at 0.8824 0.0287 0.2787
O ×4 at 0.6742 0.1844 0.2753
O ×4 at 0.4865 0.4743 0.7192
O ×4 at 0.2375 0.3514 0.8470
O ×4 at 0.7323 0.0297 0.5657
Volume 208.9 Å³ per formula unit, formation energy -31.61 eV per formula unit